Mg14QAl, Q = Cr, Mn, Fe and Cu, space group P-6m2 (No. 187) (computed, ±0.05 eV per atom)

compound  a (Å)  c (Å)   Q–Mg distance (Å)  formation energy (eV per formula unit)
Mg14CrAl  6.276  10.105  3.08               1.03
Mg14MnAl  6.276  10.134  3.09               0.50
Mg14FeAl  6.235  10.031  3.02               1.16
Mg14CuAl  6.237  10.054  3.02               0.39


Mg14EAl, E = Cr, Mo and W, space group P-6m2 (No. 187) (±1.2 kcal/mol per atom)

| compound | a (Å) | c (Å) | volume per formula unit (Å³) | formation energy from the elements (kcal/mol) |
| --- | --- | --- | --- | --- |
| Mg14CrAl | 6.276 | 10.105 | 344.7 | 24 |
| Mg14MoAl | 6.225 | 9.990 | 335.2 | 38 |
| Mg14WAl | 6.213 | 9.993 | 334.1 | 55 |